Crystal structures (calculated, machine-learned potential, ±3 kJ/mol per atom)

### Gd2Nb2N2O5
Space group P1 (No. 1), 44 atoms in the conventional cell
Cell: a = 5.467 Å, b = 7.777 Å, c = 13.305 Å, α = 98.63 °, β = 90.45 °, γ = 90.20 °
Gd ×1 at 0.3491 0.1316 0.5657
Gd ×1 at 0.7635 0.2244 0.9166
Gd ×1 at 0.2475 0.2798 0.1288
Gd ×1 at 0.7751 0.3413 0.3753
Gd ×1 at 0.2762 0.6604 0.6133
Gd ×1 at 0.7450 0.7233 0.8742
Gd ×1 at 0.2722 0.7747 0.0863
Gd ×1 at 0.8369 0.8625 0.4330
Nb ×1 at 0.2870 0.0736 0.3247
Nb ×1 at 0.7533 0.0179 0.1085
Nb ×1 at 0.7881 0.4113 0.6735
Nb ×1 at 0.2659 0.4610 0.8802
Nb ×1 at 0.7660 0.5359 0.1216
Nb ×1 at 0.2824 0.5995 0.3272
Nb ×1 at 0.2492 0.9680 0.8774
Nb ×1 at 0.7900 0.9228 0.6721
N ×1 at 0.5573 0.0837 0.4094
N ×1 at 0.3298 0.2261 0.8844
N ×1 at 0.5461 0.9517 0.9845
N ×1 at 0.5585 0.8588 0.5679
N ×1 at 0.8373 0.7755 0.1184
N ×1 at 0.1809 0.8238 0.3073
N ×1 at 0.9266 0.9803 0.8250
N ×1 at 0.0569 0.9227 0.5875
O ×1 at 0.4297 0.0228 0.1804
O ×1 at 0.6727 0.1800 0.6917
O ×1 at 0.0601 0.1459 0.4321
O ×1 at 0.0456 0.0569 0.0257
O ×1 at 0.9427 0.1415 0.2288
O ×1 at 0.0906 0.3680 0.6205
O ×1 at 0.9239 0.4327 0.8255
O ×1 at 0.6550 0.2782 0.0854
O ×1 at 0.3747 0.3262 0.2981
O ×1 at 0.5850 0.4187 0.5591
O ×1 at 0.5342 0.5498 0.9796
O ×1 at 0.4586 0.5106 0.7695
O ×1 at 0.9631 0.4880 0.2326
O ×1 at 0.0352 0.4545 0.0238
O ×1 at 0.0873 0.5776 0.4434
O ×1 at 0.8704 0.6675 0.6977
O ×1 at 0.1494 0.7276 0.9200
O ×1 at 0.4298 0.5661 0.1747
O ×1 at 0.5994 0.6213 0.3788
O ×1 at 0.4369 0.8555 0.7699
Volume 139.8 Å³ per formula unit, formation energy -2891 kJ/mol

---

### TlAlO3
Space group Pnma (No. 62), 20 atoms in the conventional cell
Cell: a = 5.260 Å, b = 7.472 Å, c = 5.145 Å
Al ×4 at 0.5000 0.5000 0.0000
Tl ×4 at 0.9586 0.2500 0.0135
O ×4 at 0.4624 0.7500 0.0996
O ×8 at 0.2065 0.0531 0.2036
Volume 50.6 Å³ per formula unit, formation energy -1024 kJ/mol